Crystal structure (calculated, machine-learned potential, ±5 kJ/mol per atom)

### Mg6YCd
Space group Amm2 (No. 38), 16 atoms in the conventional cell
Cell: a = 5.057 Å, b = 6.402 Å, c = 11.668 Å
Y ×2 at 0.0000 0.5000 0.3189; neighbours 2 Cd at 3.14 Å, 10 Mg at 3.21–3.38 Å
Mg ×4 at 0.0000 0.2482 0.0749; neighbours 8 Mg at 3.07–3.48 Å, 2 Cd at 3.16 Å, 2 Y at 3.27–3.38 Å
Mg ×2 at 0.0000 0.0000 0.3404; neighbours 10 Mg at 3.13–3.48 Å, 2 Y at 3.21 Å
Mg ×4 at 0.5000 0.7491 0.4251; neighbours 8 Mg at 3.07–3.39 Å, 2 Cd at 3.18–3.48 Å, 2 Y at 3.24 Å
Mg ×2 at 0.5000 0.0000 0.1818; neighbours 10 Mg at 3.13–3.39 Å, 2 Cd at 3.21 Å
Cd ×2 at 0.5000 0.5000 0.1599; neighbours 2 Y at 3.14 Å, 10 Mg at 3.16–3.48 Å
Volume 188.9 Å³ per formula unit, formation energy -35 kJ/mol